# Crystal structures (computed, ±0.05 eV per atom)

### Ag15W7N19
Space group P1 (No. 1), 82 atoms in the conventional cell
Cell: a = 6.273 Å, b = 11.520 Å, c = 19.018 Å, α = 91.05 °, β = 95.90 °, γ = 101.25 °
Ag: neighbours 2 to 4 N at 2.02–2.81 Å
W: neighbours 4 N at 1.76–1.97 Å
N: neighbours 1 to 2 W at 1.76–1.97 Å, 0 to 4 Ag at 2.02–2.81 Å
Volume 669.9 Å³ per formula unit, formation energy 15.81 eV per formula unit

### AgZnN
Space group Cmce (No. 64), 24 atoms in the conventional cell
Cell: a = 8.320 Å, b = 7.004 Å, c = 6.362 Å
Zn ×8 at 0.0000 0.3294 0.8820; neighbours 3 N at 1.93–2.06 Å
Ag ×8 at 0.2500 0.5901 0.7500; neighbours 2 N at 2.13 Å
N ×8 at 0.0000 0.3829 0.1877; neighbours 3 Zn at 1.93–2.06 Å, 2 Ag at 2.13 Å
Volume 46.3 Å³ per formula unit, formation energy 1.12 eV per formula unit

* * *

# Crystal structures (±1.2 kcal/mol per atom)

### AgZn4N3
Space group P1 (No. 1), 32 atoms in the conventional cell
Cell: a = 6.523 Å, b = 6.846 Å, c = 11.244 Å, α = 87.35 °, β = 81.68 °, γ = 62.08 °
Zn ×1 at 0.3685 0.4678 0.8271
Zn ×1 at 0.2645 0.8427 0.4756
Zn ×1 at 0.5791 0.1592 0.6592
Zn ×1 at 0.0476 0.2274 0.6483
Zn ×1 at 0.8649 0.4052 0.0926
Zn ×1 at 0.7631 0.3670 0.4660
Zn ×1 at 0.2915 0.3477 0.4615
Zn ×1 at 0.6469 0.6966 0.2845
Zn ×1 at 0.8581 0.5587 0.7943
Zn ×1 at 0.1297 0.7387 0.2605
Zn ×1 at 0.0009 0.8681 0.7809
Zn ×1 at 0.9241 0.7763 0.0298
Zn ×1 at 0.8107 0.8194 0.5049
Zn ×1 at 0.4280 0.7474 0.0288
Zn ×1 at 0.7125 0.1318 0.2931
Zn ×1 at 0.1431 0.1391 0.2893
Ag ×1 at 0.4800 0.0971 0.0974
Ag ×1 at 0.4882 0.7312 0.6704
Ag ×1 at 0.7477 0.2232 0.9325
Ag ×1 at 0.2559 0.0503 0.8578
N ×1 at 0.8323 0.3512 0.2533
N ×1 at 0.7126 0.3461 0.7419
N ×1 at 0.2284 0.3172 0.7467
N ×1 at 0.6060 0.6867 0.4694
N ×1 at 0.7718 0.6066 0.9693
N ×1 at 0.1382 0.6543 0.4255
N ×1 at 0.1991 0.7625 0.9158
N ×1 at 0.8225 0.8567 0.2003
N ×1 at 0.7964 0.8348 0.6932
N ×1 at 0.3525 0.8570 0.1990
N ×1 at 0.6244 0.1597 0.4727
N ×1 at 0.1112 0.1725 0.4741
Volume 109.7 Å³ per formula unit, formation energy 53 kcal/mol

### AgZr2N3
Space group P3_121 (No. 152), 18 atoms in the conventional cell
Cell: a = 3.301 Å, c = 26.343 Å
Zr ×6 at 0.6663 0.9901 0.6125
Ag ×3 at 0.0000 0.6721 0.1667
N ×3 at 0.0000 0.6570 0.6667
N ×6 at 0.6765 0.0096 0.9124
Volume 82.9 Å³ per formula unit, formation energy -164 kcal/mol

### Na3Ag
Space group P6_3/mmc (No. 194), 8 atoms in the conventional cell
Cell: a = 6.822 Å, c = 5.388 Å
Na ×6 at 0.3509 0.1754 0.7500
Ag ×2 at 0.6667 0.3333 0.2500
Volume 108.6 Å³ per formula unit, formation energy 6 kcal/mol

### Na3Ag
Space group Fm-3m (No. 225), 16 atoms in the conventional cell
Cell: a = 7.504 Å
Na ×8 at 0.2500 0.2500 0.7500
Na ×4 at 0.0000 0.5000 0.0000
Ag ×4 at 0.0000 0.5000 0.5000
Volume 105.6 Å³ per formula unit, formation energy 6 kcal/mol

### NaAg3
Space group Pm-3m (No. 221), 4 atoms in the conventional cell
Cell: a = 4.149 Å
Na ×1 at 0.5000 0.5000 0.5000
Ag ×3 at 0.5000 0.0000 0.0000
Volume 71.4 Å³ per formula unit, formation energy 6 kcal/mol

### NaAg3
Space group I4/mmm (No. 139), 8 atoms in the conventional cell
Cell: a = 4.122 Å, c = 8.426 Å
Na ×2 at 0.5000 0.5000 0.5000
Ag ×4 at 0.5000 0.0000 0.7500
Ag ×2 at 0.5000 0.5000 0.0000
Volume 71.6 Å³ per formula unit, formation energy 5 kcal/mol

### NaAgO
Space group F-43m (No. 216), 12 atoms in the conventional cell
Cell: a = 5.582 Å
Na ×4 at 0.0000 0.0000 0.5000
Ag ×4 at 0.5000 0.0000 0.5000
O ×4 at 0.7500 0.7500 0.2500
Volume 43.5 Å³ per formula unit, formation energy -45 kcal/mol

### NaAgO3
Space group Pm (No. 6), 5 atoms in the conventional cell
Cell: a = 3.930 Å, b = 4.150 Å, c = 4.065 Å, β = 107.99 °
Na ×1 at 0.3160 0.0000 0.1429
Ag ×1 at 0.9119 0.5000 0.6043
O ×1 at 0.4220 0.5000 0.9377
O ×1 at 0.9448 0.0000 0.5293
O ×1 at 0.4052 0.5000 0.2859
Volume 63.1 Å³ per formula unit, formation energy -38 kcal/mol